# Crystal structures (computed, machine-learned potential, ±1.2 kcal/mol per atom)

### CdH2O2
Space group Cm (No. 8), 20 atoms in the conventional cell
Cell: a = 5.856 Å, b = 11.211 Å, c = 3.199 Å, β = 110.58 °
Cd ×4 at 0.9352 0.8637 0.9697; neighbours 5 O at 2.24–2.29 Å
H ×4 at 0.9823 0.6839 0.4863; neighbours 1 O at 0.97 Å
H ×2 at 0.8760 0.5000 0.5973; neighbours 1 O at 0.97 Å
H ×2 at 0.5671 0.0000 0.3401; neighbours 1 O at 1.03 Å
O ×4 at 0.6026 0.7532 0.5831; neighbours 1 H at 0.97 Å, 3 Cd at 2.25–2.28 Å
O ×2 at 0.3843 0.0000 0.3008; neighbours 2 H at 0.97–1.03 Å
O ×2 at 0.3453 0.5000 0.3996; neighbours 4 Cd at 2.24–2.29 Å
Volume 49.2 Å³ per formula unit, formation energy -132 kcal/mol

---

### Li7Co3Mn2O12
Space group P1 (No. 1), 24 atoms in the conventional cell
Cell: a = 5.619 Å, b = 5.690 Å, c = 6.344 Å, α = 104.15 °, β = 102.78 °, γ = 90.06 °
Li ×1 at 0.8212 0.8330 0.3225; neighbours 6 O at 2.02–2.16 Å
Li ×1 at 0.6566 0.1636 0.6733; neighbours 6 O at 2.01–2.16 Å
Li ×1 at 0.4946 0.5045 0.9954; neighbours 6 O at 2.06–2.14 Å
Li ×1 at 0.3396 0.8345 0.3327; neighbours 6 O at 1.98–2.13 Å
Li ×1 at 0.1853 0.1633 0.6799; neighbours 6 O at 2.01–2.17 Å
Li ×1 at 0.0014 0.5003 0.9966; neighbours 6 O at 1.99–2.12 Å
Li ×1 at 0.4977 0.9973 0.9953; neighbours 6 O at 1.99–2.06 Å
Mn ×1 at 0.0029 0.9958 0.9975; neighbours 6 O at 1.87–1.94 Å
Mn ×1 at 0.8275 0.3303 0.3317; neighbours 6 O at 1.85–1.94 Å
Co ×1 at 0.6654 0.6697 0.6685; neighbours 6 O at 1.89–1.95 Å
Co ×1 at 0.3332 0.3319 0.3320; neighbours 6 O at 1.90–1.93 Å
Co ×1 at 0.1699 0.6696 0.6683; neighbours 6 O at 1.89–1.94 Å
O ×1 at 0.0778 0.0982 0.3209; neighbours 2 Mn at 1.93 Å, 1 Co at 1.93 Å, 3 Li at 2.09–2.16 Å
O ×1 at 0.9145 0.4323 0.6504; neighbours 1 Mn at 1.91 Å, 2 Co at 1.94 Å, 3 Li at 2.08–2.17 Å
O ×1 at 0.7597 0.7595 0.9858; neighbours 1 Mn at 1.89 Å, 1 Co at 1.90 Å, 4 Li at 2.00–2.10 Å
O ×1 at 0.5885 0.1097 0.3395; neighbours 1 Mn at 1.85 Å, 1 Co at 1.91 Å, 4 Li at 2.01–2.08 Å
O ×1 at 0.4130 0.4376 0.6523; neighbours 3 Co at 1.90–1.92 Å, 3 Li at 2.06–2.08 Å
O ×1 at 0.2346 0.7603 0.9883; neighbours 1 Mn at 1.87 Å, 1 Co at 1.92 Å, 4 Li at 1.99–2.07 Å
O ×1 at 0.5869 0.5639 0.3437; neighbours 1 Mn at 1.90 Å, 2 Co at 1.92–1.95 Å, 3 Li at 2.07–2.10 Å
O ×1 at 0.4166 0.8923 0.6619; neighbours 2 Co at 1.89 Å, 4 Li at 1.98–2.03 Å
O ×1 at 0.2404 0.2403 0.0142; neighbours 1 Mn at 1.89 Å, 1 Co at 1.90 Å, 4 Li at 2.00–2.12 Å
O ×1 at 0.0849 0.5653 0.3489; neighbours 2 Co at 1.92 Å, 1 Mn at 1.94 Å, 3 Li at 2.12–2.14 Å
O ×1 at 0.9211 0.9027 0.6815; neighbours 1 Mn at 1.89 Å, 2 Co at 1.93 Å, 3 Li at 2.10–2.16 Å
O ×1 at 0.7667 0.2441 0.0188; neighbours 2 Mn at 1.88–1.94 Å, 4 Li at 2.02–2.14 Å
Volume 191.5 Å³ per formula unit, formation energy -1085 kcal/mol

---

### KTeO5
Space group P1 (No. 1), 7 atoms in the conventional cell
Cell: a = 3.840 Å, b = 5.072 Å, c = 6.435 Å, α = 71.72 °, β = 82.86 °, γ = 81.38 °
K ×1 at 0.9974 0.0006 0.9823; neighbours 7 O at 2.61–3.23 Å
Te ×1 at 0.4992 0.4936 0.5008; neighbours 6 O at 1.79–2.28 Å
O ×1 at 0.4584 0.3610 0.7957; neighbours 1 Te at 1.80 Å, 2 K at 2.64–2.68 Å
O ×1 at 0.5124 0.6957 0.2167; neighbours 1 Te at 1.79 Å, 2 K at 2.61–2.63 Å
O ×1 at 0.5959 0.0983 0.4292; neighbours 1 O at 1.31 Å, 1 Te at 2.16 Å, 1 K at 3.23 Å
O ×1 at 0.4293 0.9080 0.5778; neighbours 1 O at 1.31 Å, 1 Te at 2.28 Å, 1 K at 3.03 Å
O ×1 at 0.0074 0.4428 0.4975; neighbours 2 Te at 1.93–1.95 Å, 1 K at 3.22 Å
Volume 117.3 Å³ per formula unit, formation energy -131 kcal/mol